## MgPb4TiNb2O12 polymorphs (calculated, ±3 kcal/mol)

1) P1, 259.5 Å³ per formula unit, energy above the lowest 0.0 kcal/mol; a = 7.931 Å, b = 8.154 Å, c = 9.800 Å, α = 65.9 °, β = 66.2 °, γ = 89.9 °
   Mg: 6 O at 2.02–2.26 Å
   Ti: 6 O at 1.78–2.24 Å
   Nb: 6 O at 1.85–2.30 Å
   Pb: 7 to 10 O at 2.34–3.08 Å
   O: 1 Nb at 1.85–2.30 Å, 0 to 1 Mg at 2.02–2.26 Å, 2 to 4 Pb at 2.34–3.08 Å, 0 to 1 Ti at 1.78–2.24 Å

2) Pmm2, 259.1 Å³ per formula unit, energy above the lowest 1.4 kcal/mol; a = 5.675 Å, b = 7.923 Å, c = 5.762 Å
   Mg: 6 O at 2.01–2.16 Å
   Ti: 6 O at 1.82–2.19 Å
   Nb: 6 O at 1.87–2.25 Å
   Pb: 7 to 9 O at 2.32–2.99 Å
   O: 1 Nb at 1.87–2.25 Å, 0 to 1 Mg at 2.01–2.16 Å, 2 to 4 Pb at 2.32–2.99 Å, 0 to 1 Ti at 1.82–2.19 Å


## MgPb5 polymorphs (±4 kJ/mol)

A) R32, 170.0 Å³ per formula unit, relative energy 9.9 kJ/mol
   Mg: 12 Pb at 3.41 Å
   Pb: 10 Pb at 3.39–3.47 Å, 2 Mg at 3.42 Å
   Pb: 3 Mg at 3.41 Å, 9 Pb at 3.41–3.44 Å
B) Cm, 169.3 Å³ per formula unit, relative energy 0.0 kJ/mol
   Mg: 8 Pb at 3.22–3.33 Å, 2 Mg at 3.48 Å
   Pb: 2 Mg at 3.22 Å, 9 Pb at 3.34–3.48 Å
   Pb: 2 Mg at 3.33 Å, 10 Pb at 3.42–3.54 Å
   Pb: 12 Pb at 3.43–3.49 Å
   Pb: 2 Mg at 3.32 Å, 10 Pb at 3.42–3.54 Å
   Pb: 2 Mg at 3.22 Å, 9 Pb at 3.34–3.48 Å
C) Amm2, 169.7 Å³ per formula unit, relative energy 7.2 kJ/mol
   Mg: 10 Pb at 3.28–3.43 Å, 2 Mg at 3.46 Å
   Pb: 12 Pb at 3.41–3.51 Å
   Pb: 8 Pb at 3.32–3.46 Å, 4 Mg at 3.40 Å
   Pb: 10 Pb at 3.32–3.46 Å, 2 Mg at 3.43 Å
   Pb: 2 Mg at 3.28 Å, 10 Pb at 3.41–3.61 Å
   Pb: 2 Mg at 3.29 Å, 10 Pb at 3.39–3.61 Å


## MgPbMnO3 polymorphs (±7 meV/atom)

A) Cm, 80.1 Å³ per formula unit, energy above the lowest 0 meV/atom
   Mg: 5 O at 2.00–2.11 Å
   Mn: 5 O at 2.08–2.20 Å
   Pb: 4 O at 2.37–2.62 Å
   O: 1 Mg at 2.00 Å, 1 Mn at 2.08 Å, 2 Pb at 2.37 Å
   O: 2 Mg at 2.01–2.09 Å, 2 Mn at 2.12 Å, 1 Pb at 2.62 Å
   O: 2 Mn at 2.11–2.20 Å, 2 Mg at 2.11 Å, 1 Pb at 2.37 Å

B) R3m, 82.4 Å³ per formula unit, energy above the lowest 333 meV/atom
   Mg: 3 O at 1.98 Å
   Mn: 6 O at 2.15–2.23 Å
   Pb: 3 O at 2.26 Å
   O: 1 Mg at 1.98 Å, 2 Mn at 2.15–2.23 Å, 1 Pb at 2.26 Å


## MgPbTiO3 polymorphs

a) Cm, 88.7 Å³ per formula unit, relative energy 0 meV/atom
   Mg: 4 O at 1.93–2.02 Å
   Ti: 6 O at 1.90–2.10 Å
   Pb: 1 O at 2.46 Å
   O: 2 Mg at 1.93–1.95 Å, 2 Ti at 2.10 Å
   O: 2 Ti at 1.90 Å, 1 Pb at 2.46 Å
   O: 2 Ti at 1.95–1.98 Å, 2 Mg at 2.02 Å

b) P4mm, 94.9 Å³ per formula unit, relative energy 127 meV/atom
   Mg: 4 O at 2.01 Å
   Ti: 5 O at 1.76–2.00 Å
   Pb: 4 O at 2.69 Å
   O: 1 Ti at 1.76 Å, 4 Pb at 2.69 Å
   O: 2 Ti at 2.00 Å, 2 Mg at 2.01 Å

c) Cm, 78.7 Å³ per formula unit, relative energy 132 meV/atom
   Mg: 5 O at 2.02–2.10 Å
   Ti: 5 O at 1.95–2.09 Å
   Pb: 4 O at 2.58–2.74 Å
   O: 1 Ti at 1.97 Å, 1 Mg at 2.10 Å, 4 Pb at 2.58–2.74 Å
   O: 2 Ti at 1.95–2.09 Å, 2 Mg at 2.02–2.07 Å


## MgPd3 polymorphs (±0.6 kcal/mol)

1) I4/mmm, 59.3 Å³ per formula unit, energy above the lowest 0.0 kcal/mol; a = 3.903 Å, c = 15.556 Å
   Mg (0.500, 0.500, 0.623): 12 Pd at 2.74–2.77 Å
   Pd (0.500, 0.000, 0.000): 4 Mg at 2.74 Å, 8 Pd at 2.76 Å
   Pd (0.000, 0.500, 0.750): 8 Pd at 2.75 Å, 4 Mg at 2.77 Å
   Pd (0.500, 0.500, 0.874): 8 Pd at 2.75–2.76 Å, 4 Mg at 2.76 Å

2) P6_3/mmc, 59.4 Å³ per formula unit, energy above the lowest 1.4 kcal/mol; a = 5.533 Å, c = 4.484 Å
   Mg (0.333, 0.667, 0.750): 12 Pd at 2.75 Å
   Pd (0.333, 0.167, 0.750): 4 Mg at 2.75 Å, 8 Pd at 2.75 Å

3) Pm-3m, 59.2 Å³ per formula unit, energy above the lowest 0.8 kcal/mol; a = 3.898 Å
   Mg (0.500, 0.500, 0.500): 12 Pd at 2.76 Å
   Pd (0.500, 0.000, 0.000): 4 Mg at 2.76 Å, 8 Pd at 2.76 Å


## MgPd5 polymorphs (±0.9 kcal/mol)

1) R32, 88.5 Å³ per formula unit, relative energy 0.2 kcal/mol
   Mg: 12 Pd at 2.75 Å
   Pd: 10 Pd at 2.74–2.77 Å, 2 Mg at 2.76 Å
   Pd: 3 Mg at 2.75 Å, 9 Pd at 2.75–2.77 Å

2) P-62m, 88.4 Å³ per formula unit, relative energy 0.0 kcal/mol
   Mg: 12 Pd at 2.75 Å
   Pd: 10 Pd at 2.74–2.77 Å, 2 Mg at 2.76 Å
   Pd: 9 Pd at 2.75 Å, 3 Mg at 2.75 Å